# Relaxed crystal structures (computed, from a machine-learned potential, ±0.04 eV per atom)

SrDy2O4
Space group Pnma (No. 62), 28 atoms in the conventional cell
Cell: a = 10.022 Å, b = 3.409 Å, c = 11.894 Å
Sr ×4 at 0.7519 0.7500 0.6493; neighbours 8 O at 2.61–2.89 Å
Dy ×4 at 0.0763 0.2500 0.6108; neighbours 6 O at 2.21–2.35 Å
Dy ×4 at 0.9210 0.7500 0.8886; neighbours 6 O at 2.25–2.33 Å
O ×4 at 0.8729 0.2500 0.5187; neighbours 3 Dy at 2.31–2.35 Å, 2 Sr at 2.61 Å
O ×4 at 0.4877 0.2500 0.2161; neighbours 3 Dy at 2.21–2.25 Å, 2 Sr at 2.73–2.89 Å
O ×4 at 0.0740 0.2500 0.9221; neighbours 3 Dy at 2.25–2.33 Å, 2 Sr at 2.61 Å
O ×4 at 0.7127 0.7500 0.3230; neighbours 3 Dy at 2.26–2.30 Å, 2 Sr at 2.70 Å
Volume 101.6 Å³ per formula unit, formation energy −25.67 eV per formula unit

---

Sr2DyTaO6
Space group P2_1/c (No. 14), 20 atoms in the conventional cell
Cell: a = 5.791 Å, b = 5.870 Å, c = 10.041 Å, β = 125.03 °
Sr ×4 at 0.2581 0.5373 0.2496; neighbours 10 O at 2.50–3.34 Å
Dy ×2 at 0.0000 0.0000 0.0000; neighbours 6 O at 2.24 Å
Ta ×2 at 0.5000 0.0000 0.5000; neighbours 6 O at 1.99 Å
O ×4 at 0.1836 0.9749 0.2657; neighbours 1 Ta at 1.99 Å, 1 Dy at 2.24 Å, 4 Sr at 2.50–3.34 Å
O ×4 at 0.6473 0.2750 0.4543; neighbours 1 Ta at 2.00 Å, 1 Dy at 2.25 Å, 3 Sr at 2.52–2.91 Å
O ×4 at 0.7328 0.8040 0.4585; neighbours 1 Ta at 1.99 Å, 1 Dy at 2.24 Å, 3 Sr at 2.52–2.91 Å
Volume 139.8 Å³ per formula unit, formation energy −35.16 eV per formula unit

---

Sr2DyUO6
Space group Fm-3m (No. 225), 40 atoms in the conventional cell
Cell: a = 8.636 Å
Sr ×8 at 0.2500 0.2500 0.7500; neighbours 12 O at 3.05 Å
Dy ×4 at 0.0000 0.0000 0.0000; neighbours 6 O at 2.20 Å
U ×4 at 0.5000 0.0000 0.0000; neighbours 6 O at 2.12 Å
O ×24 at 0.2454 0.0000 0.5000; neighbours 1 U at 2.12 Å, 1 Dy at 2.20 Å, 4 Sr at 3.05 Å
Volume 161.0 Å³ per formula unit, formation energy −34.62 eV per formula unit

---

Dy3TaO7
Space group Pc (No. 7), 22 atoms in the conventional cell
Cell: a = 7.953 Å, b = 5.576 Å, c = 7.500 Å, β = 117.54 °
Dy ×2 at 0.9961 0.4724 0.0347; neighbours 6 O at 2.15–2.41 Å
Dy ×2 at 0.7840 0.9900 0.7519; neighbours 6 O at 2.13–3.19 Å
Dy ×2 at 0.2409 0.0363 0.8276; neighbours 8 O at 2.29–2.62 Å
Ta ×2 at 0.4531 0.4761 0.6442; neighbours 6 O at 1.90–2.24 Å
O ×2 at 0.9870 0.2851 0.7625; neighbours 4 Dy at 2.21–2.31 Å
O ×2 at 0.6993 0.6068 0.8006; neighbours 1 Ta at 1.90 Å, 2 Dy at 2.32 Å
O ×2 at 0.4373 0.3668 0.8951; neighbours 2 Ta at 2.01–2.04 Å, 1 Dy at 2.32 Å
O ×2 at 0.9057 0.8823 0.5641; neighbours 4 Dy at 2.13–2.62 Å
O ×2 at 0.1857 0.7401 0.0052; neighbours 4 Dy at 2.20–3.19 Å, 1 Ta at 2.24 Å
O ×2 at 0.5219 0.1676 0.5768; neighbours 1 Ta at 1.94 Å, 2 Dy at 2.13–2.43 Å
O ×2 at 0.2881 0.7430 0.6350; neighbours 1 Ta at 1.96 Å, 3 Dy at 2.32–2.48 Å
Volume 147.4 Å³ per formula unit, formation energy −39.73 eV per formula unit


# Relaxed crystal structures (±0.03 eV per atom)

Dy2SeO2
Space group P-3m1 (No. 164), 5 atoms in the conventional cell
Cell: a = 3.818 Å, c = 6.758 Å
Dy ×2 at 0.3333 0.6667 0.2887; neighbours 4 O at 2.27 Å, 3 Se at 2.94 Å
Se ×1 at 0.0000 0.0000 0.0000; neighbours 6 Dy at 2.94 Å
O ×2 at 0.3333 0.6667 0.6251; neighbours 4 Dy at 2.27 Å
Volume 85.3 Å³ per formula unit, formation energy -17.14 eV per formula unit
Same arrangement of atoms: Zr2SiO2, La2SO2, V2N2S, Yb2SO2

Dy2SeO2
Space group I4/mmm (No. 139), 10 atoms in the conventional cell
Cell: a = 3.796 Å, c = 11.926 Å
Dy ×4 at 0.0000 0.0000 0.3455; neighbours 4 O at 2.21 Å, 4 Se at 3.26 Å
Se ×2 at 0.0000 0.0000 0.0000; neighbours 8 Dy at 3.26 Å
O ×4 at 0.0000 0.5000 0.2500; neighbours 4 Dy at 2.21 Å
Volume 85.9 Å³ per formula unit, formation energy -16.90 eV per formula unit

Dy2SiSeO4
Space group Pbcm (No. 57), 32 atoms in the conventional cell
Cell: a = 5.998 Å, b = 6.927 Å, c = 10.737 Å
Dy ×4 at 0.6076 0.2500 0.5000; neighbours 6 O at 2.35–2.41 Å, 4 Se at 3.03–3.73 Å
Dy ×4 at 0.8679 0.5295 0.7500; neighbours 6 O at 2.37–2.51 Å, 3 Se at 2.87–3.50 Å
Si ×4 at 0.1121 0.2500 0.5000; neighbours 4 O at 1.62 Å
Se ×4 at 0.5762 0.8763 0.7500; neighbours 7 Dy at 2.87–3.73 Å
O ×8 at 0.2748 0.4307 0.0320; neighbours 1 Si at 1.62 Å, 3 Dy at 2.35–2.51 Å
O ×8 at 0.0542 0.7396 0.1204; neighbours 1 Si at 1.63 Å, 3 Dy at 2.37–2.41 Å
Volume 111.5 Å³ per formula unit, formation energy -26.94 eV per formula unit

Dy2Si2O7
Space group P1 (No. 1), 66 atoms in the conventional cell
Cell: a = 6.584 Å, b = 6.627 Å, c = 17.995 Å, α = 83.75 °, β = 88.75 °, γ = 88.46 °
Dy: neighbours 8 to 9 O at 2.19–3.20 Å
Si: neighbours 4 O at 1.58–1.72 Å
O: neighbours 1 to 2 Si at 1.58–1.72 Å, 1 to 3 Dy at 2.19–3.20 Å
Volume 130.0 Å³ per formula unit, formation energy -39.63 eV per formula unit